# Relaxed crystal structures (calculated, ±1.2 kcal/mol per atom)

Tm3Sc2Al3O12
Space group Ia-3d (No. 230), 160 atoms in the conventional cell
Cell: a = 12.231 Å
Tm ×24; neighbours 8 O at 2.33–2.41 Å
Sc ×16; neighbours 6 O at 2.08 Å
Al ×24; neighbours 4 O at 1.77 Å
O ×96; neighbours 1 Al at 1.77 Å, 1 Sc at 2.08 Å, 2 Tm at 2.33–2.41 Å
Volume 228.7 Å³ per formula unit, formation energy -1766 kcal/mol
Same arrangement of atoms: Ca3Sc2Ge3O12, Na3Ni2Ge3O12, Li3Pr3Te2O12, Li3Ni2Ge3O12

Li22Pb5
Space group F-43m (No. 216), 432 atoms in the conventional cell
Cell: a = 19.736 Å
Li ×16
Li ×48
Li ×24
Li ×48
Li ×16
Li ×16
Li ×48
Li ×16
Li ×16
Li ×24
Li ×48
Li ×16
Li ×4
Li ×4
Li ×4
Li ×4
Pb ×16
Pb ×24
Pb ×16
Pb ×24
Volume 480.4 Å³ per formula unit, formation energy -194 kcal/mol
Same arrangement of atoms: Li22Ge5, Li22Si5, Li22Sn5

TiCo3
Space group Pm-3m (No. 221), 4 atoms in the conventional cell
Cell: a = 3.605 Å
Ti ×1; neighbours 12 Co at 2.55 Å, 6 Ti at 3.61 Å
Co ×3; neighbours 4 Ti at 2.55 Å, 8 Co at 2.55 Å
Volume 46.9 Å³ per formula unit, formation energy -21 kcal/mol
Same arrangement of atoms: SrSn3, NdHo3, AcDy3, HfPd3

# Relaxed crystal structure (±0.03 eV/atom)

Li4Fe2P3O12
Space group P-1 (No. 2), 42 atoms in the conventional cell
Cell: a = 8.275 Å, b = 8.323 Å, c = 8.767 Å, α = 118.04 °, β = 90.40 °, γ = 119.25 °
Li ×2; neighbours 4 O at 1.93–2.15 Å
Li ×2; neighbours 4 O at 1.92–2.38 Å
Li ×2; neighbours 5 O at 1.96–2.34 Å
Li ×2; neighbours 4 O at 1.90–2.42 Å
Fe ×2; neighbours 6 O at 2.06–2.18 Å
Fe ×2; neighbours 6 O at 1.99–2.01 Å
P ×2; neighbours 4 O at 1.53 Å
P ×2; neighbours 4 O at 1.53–1.54 Å
P ×2; neighbours 4 O at 1.53 Å
O ×2; neighbours 1 P at 1.53 Å, 1 Li at 1.93 Å, 1 Fe at 2.01 Å
O ×2; neighbours 1 P at 1.53 Å, 2 Li at 1.93–2.34 Å, 1 Fe at 2.12 Å
O ×2; neighbours 1 P at 1.53 Å, 1 Li at 1.90 Å, 1 Fe at 2.15 Å
O ×2; neighbours 1 P at 1.54 Å, 1 Fe at 2.01 Å, 2 Li at 2.22–2.38 Å
O ×2; neighbours 1 P at 1.53 Å, 2 Li at 1.93–2.11 Å, 1 Fe at 2.18 Å
O ×2; neighbours 1 P at 1.54 Å, 1 Li at 1.91 Å, 1 Fe at 2.01 Å
O ×2; neighbours 1 P at 1.54 Å, 1 Li at 1.92 Å, 1 Fe at 2.01 Å
O ×2; neighbours 1 P at 1.54 Å, 1 Fe at 1.99 Å, 1 Li at 2.15 Å
O ×2; neighbours 1 P at 1.54 Å, 1 Fe at 2.06 Å, 1 Li at 2.07 Å
O ×2; neighbours 1 P at 1.54 Å, 1 Fe at 2.00 Å, 1 Li at 2.03 Å
O ×2; neighbours 1 P at 1.53 Å, 2 Li at 1.96 Å, 1 Fe at 2.17 Å
O ×2; neighbours 1 P at 1.53 Å, 2 Li at 2.02–2.42 Å, 1 Fe at 2.13 Å
Volume 221.2 Å³ per formula unit, formation energy -2.429 eV/atom